## Crystal structure (computed, ±0.7 kcal/mol per atom)

MgMn12O14F10
Space group P1 (No. 1), 37 atoms in the conventional cell
Cell: a = 4.665 Å, b = 5.682 Å, c = 14.882 Å, α = 90.51 °, β = 91.89 °, γ = 91.25 °
Mg ×1 at 0.4958 0.9232 0.7443; neighbours 4 O at 1.90–2.06 Å, 2 F at 1.93–2.00 Å
Mn ×1 at 0.0192 0.8478 0.4054; neighbours 3 O at 1.85–2.10 Å, 3 F at 1.94–2.09 Å
Mn ×1 at 0.9858 0.1497 0.2408; neighbours 3 O at 1.83–2.00 Å, 3 F at 1.96–2.14 Å
Mn ×1 at 0.9734 0.8234 0.0838; neighbours 4 O at 1.81–2.10 Å, 2 F at 1.91–2.27 Å
Mn ×1 at 0.9683 0.6613 0.7348; neighbours 4 O at 1.81–2.20 Å, 2 F at 2.01–2.56 Å, 1 Mn at 2.68 Å
Mn ×1 at 0.9833 0.1611 0.5783; neighbours 4 O at 1.84–2.13 Å, 2 F at 2.00–2.22 Å
Mn ×1 at 0.9583 0.1427 0.9149; neighbours 2 O at 2.00–2.09 Å, 4 F at 2.09–2.25 Å
Mn ×1 at 0.5314 0.6504 0.5775; neighbours 4 O at 1.90–2.16 Å, 2 F at 1.91–2.11 Å
Mn ×1 at 0.4860 0.6515 0.9325; neighbours 3 O at 1.85–1.95 Å, 3 F at 2.02–2.53 Å
Mn ×1 at 0.5056 0.6436 0.2560; neighbours 4 O at 1.90–2.02 Å, 2 F at 2.11–2.14 Å
Mn ×1 at 0.4921 0.3583 0.0978; neighbours 4 O at 1.81–1.98 Å, 2 F at 1.94–2.00 Å
Mn ×1 at 0.5072 0.3443 0.4226; neighbours 3 O at 1.85–2.02 Å, 3 F at 1.94–2.14 Å
Mn ×1 at 0.4946 0.3922 0.7510; neighbours 4 O at 1.76–2.03 Å, 2 F at 1.99–2.19 Å, 1 Mn at 2.68 Å
O ×1 at 0.7942 0.8776 0.3013; neighbours 3 Mn at 1.85–2.00 Å
O ×1 at 0.7632 0.8993 0.6377; neighbours 3 Mn at 1.95–2.20 Å, 1 Mg at 2.06 Å
O ×1 at 0.7712 0.8534 0.9785; neighbours 3 Mn at 1.81–2.09 Å
O ×1 at 0.7611 0.1122 0.1383; neighbours 3 Mn at 1.83–2.10 Å
O ×1 at 0.7967 0.1168 0.4687; neighbours 3 Mn at 1.84–2.10 Å
O ×1 at 0.6715 0.1728 0.8134; neighbours 2 Mn at 1.76–2.00 Å, 1 Mg at 1.90 Å
O ×1 at 0.7176 0.5881 0.1503; neighbours 3 Mn at 1.81–2.06 Å
O ×1 at 0.8041 0.4299 0.6589; neighbours 4 Mn at 1.86–2.16 Å
O ×1 at 0.6677 0.6576 0.8163; neighbours 3 Mn at 1.88–1.95 Å, 1 Mg at 2.02 Å
O ×1 at 0.2730 0.6018 0.0346; neighbours 3 Mn at 1.86–2.05 Å
O ×1 at 0.2783 0.3757 0.1965; neighbours 3 Mn at 1.81–2.02 Å
O ×1 at 0.3033 0.6170 0.3643; neighbours 3 Mn at 1.90–2.02 Å
O ×1 at 0.3192 0.3804 0.5295; neighbours 3 Mn at 1.85–2.13 Å
O ×1 at 0.3131 0.6407 0.6828; neighbours 3 Mn at 1.81–1.94 Å, 1 Mg at 2.00 Å
F ×1 at 0.7485 0.3723 0.3197; neighbours 3 Mn at 1.94–2.14 Å
F ×1 at 0.7829 0.6164 0.4800; neighbours 3 Mn at 1.91–2.14 Å
F ×1 at 0.7089 0.3697 0.9887; neighbours 3 Mn at 1.94–2.09 Å
F ×1 at 0.2072 0.4339 0.8633; neighbours 4 Mn at 2.02–2.56 Å
F ×1 at 0.2268 0.8694 0.1859; neighbours 3 Mn at 1.91–2.14 Å
F ×1 at 0.2490 0.8886 0.5157; neighbours 3 Mn at 1.94–2.22 Å
F ×1 at 0.2495 0.1202 0.3448; neighbours 3 Mn at 1.96–2.09 Å
F ×1 at 0.2479 0.1208 0.0293; neighbours 3 Mn at 2.00–2.27 Å
F ×1 at 0.1669 0.8798 0.8255; neighbours 1 Mg at 2.00 Å, 3 Mn at 2.01–2.53 Å
F ×1 at 0.2496 0.1491 0.6864; neighbours 1 Mg at 1.93 Å, 2 Mn at 1.99 Å
Volume 394.1 Å³ per formula unit, formation energy -1935 kcal/mol